# Relaxed crystal structures (computed, ±0.03 eV per atom)

### KYP4O12
Space group C2/c (No. 15), 72 atoms in the conventional cell
Cell: a = 7.757 Å, b = 12.211 Å, c = 10.381 Å, β = 111.03 °
K ×4 at 0.5000 0.3168 0.2500; neighbours 10 O at 2.71–3.34 Å
Y ×4 at 0.5000 0.3810 0.7500; neighbours 8 O at 2.32–2.38 Å
P ×8 at 0.7183 0.9772 0.9383; neighbours 4 O at 1.47–1.60 Å
P ×8 at 0.5419 0.8276 0.4984; neighbours 4 O at 1.48–1.60 Å
O ×8 at 0.7796 0.9737 0.8194; neighbours 1 P at 1.47 Å, 1 Y at 2.37 Å, 1 K at 3.30 Å
O ×8 at 0.8541 0.9890 0.0811; neighbours 1 P at 1.49 Å, 1 Y at 2.34 Å, 1 K at 2.71 Å
O ×8 at 0.5970 0.8706 0.9299; neighbours 2 P at 1.59 Å, 1 K at 2.88 Å
O ×8 at 0.5663 0.9282 0.4108; neighbours 2 P at 1.58–1.60 Å
O ×8 at 0.7138 0.7987 0.6147; neighbours 1 P at 1.48 Å, 1 Y at 2.38 Å, 1 K at 2.90 Å
O ×8 at 0.4409 0.7406 0.4003; neighbours 1 P at 1.49 Å, 1 Y at 2.32 Å, 1 K at 3.34 Å
Volume 229.5 Å³ per formula unit, formation energy -50.33 eV per formula unit

### K2YZrP3O12
Space group P2_13 (No. 198), 76 atoms in the conventional cell
Cell: a = 10.296 Å
K ×4 at 0.0674 0.0674 0.0674; neighbours 12 O at 3.00–3.53 Å
K ×4 at 0.1984 0.6984 0.8016; neighbours 9 O at 2.87–3.42 Å
Y ×4 at 0.1475 0.3525 0.6475; neighbours 6 O at 2.23–2.24 Å
Zr ×4 at 0.0871 0.9129 0.4129; neighbours 6 O at 2.05–2.08 Å
P ×12 at 0.0320 0.7281 0.1307; neighbours 4 O at 1.52–1.54 Å
O ×12 at 0.9968 0.5837 0.1475; neighbours 1 P at 1.54 Å, 1 Zr at 2.05 Å, 1 K at 3.01 Å
O ×12 at 0.0229 0.7895 0.2671; neighbours 1 P at 1.54 Å, 1 Zr at 2.08 Å, 2 K at 3.00–3.42 Å
O ×12 at 0.0452 0.9340 0.7980; neighbours 1 P at 1.52 Å, 1 Y at 2.23 Å, 2 K at 2.89–3.10 Å
O ×12 at 0.0755 0.1685 0.7394; neighbours 1 P at 1.52 Å, 1 Y at 2.24 Å, 2 K at 2.87–3.53 Å
Volume 272.9 Å³ per formula unit, formation energy -58.63 eV per formula unit

### KZnPO4
Space group Pna2_1 (No. 33), 28 atoms in the conventional cell
Cell: a = 8.406 Å, b = 8.968 Å, c = 5.308 Å
K ×4 at 0.9980 0.7634 0.5292; neighbours 10 O at 2.67–3.51 Å
Zn ×4 at 0.3010 0.0839 0.5199; neighbours 4 O at 1.93–1.95 Å
P ×4 at 0.7099 0.0755 0.5231; neighbours 4 O at 1.52–1.54 Å
O ×4 at 0.2340 0.0585 0.8649; neighbours 1 P at 1.54 Å, 1 Zn at 1.93 Å, 2 K at 2.67–3.04 Å
O ×4 at 0.5301 0.0742 0.5515; neighbours 1 P at 1.52 Å, 1 Zn at 1.93 Å, 3 K at 3.04–3.26 Å
O ×4 at 0.7630 0.2188 0.3886; neighbours 1 P at 1.54 Å, 1 Zn at 1.93 Å, 2 K at 2.78–2.93 Å
O ×4 at 0.7148 0.5638 0.2874; neighbours 1 P at 1.54 Å, 1 Zn at 1.95 Å, 3 K at 2.71–3.51 Å
Volume 100.0 Å³ per formula unit, formation energy -17.17 eV per formula unit

### K2Zn3P4O14
Space group P2_12_12_1 (No. 19), 92 atoms in the conventional cell
Cell: a = 9.889 Å, b = 10.057 Å, c = 12.852 Å
K ×4 at 0.2234 0.8433 0.2793; neighbours 9 O at 2.71–3.51 Å
K ×4 at 0.9024 0.9805 0.5036; neighbours 9 O at 2.69–3.38 Å
Zn ×4 at 0.7987 0.5945 0.4202; neighbours 4 O at 1.93–1.96 Å
Zn ×4 at 0.3454 0.5133 0.7968; neighbours 4 O at 1.92–1.96 Å
Zn ×4 at 0.9775 0.3172 0.6361; neighbours 4 O at 1.91–1.93 Å
P ×4 at 0.5548 0.9096 0.2997; neighbours 4 O at 1.51–1.61 Å
P ×4 at 0.7231 0.2940 0.4974; neighbours 4 O at 1.50–1.61 Å
P ×4 at 0.4293 0.8267 0.8052; neighbours 4 O at 1.51–1.61 Å
P ×4 at 0.9043 0.1936 0.0062; neighbours 4 O at 1.51–1.60 Å
O ×4 at 0.7357 0.5942 0.9256; neighbours 1 P at 1.51 Å, 1 Zn at 1.93 Å, 1 K at 2.71 Å
O ×4 at 0.4345 0.3963 0.6964; neighbours 1 P at 1.52 Å, 1 Zn at 1.96 Å, 2 K at 2.87–3.06 Å
O ×4 at 0.5564 0.3081 0.9871; neighbours 1 P at 1.51 Å, 1 Zn at 1.94 Å, 1 K at 2.94 Å
O ×4 at 0.1451 0.6224 0.5989; neighbours 2 P at 1.60 Å, 1 K at 3.05 Å
O ×4 at 0.1719 0.1155 0.2293; neighbours 1 P at 1.51 Å, 1 Zn at 1.96 Å, 1 K at 2.86 Å
O ×4 at 0.6620 0.7687 0.0571; neighbours 1 P at 1.51 Å, 1 Zn at 1.92 Å, 1 K at 2.69 Å
O ×4 at 0.1249 0.1348 0.4192; neighbours 2 P at 1.61 Å, 1 K at 2.90 Å
O ×4 at 0.1443 0.3129 0.5575; neighbours 1 P at 1.50 Å, 1 Zn at 1.93 Å, 2 K at 3.38–3.51 Å
O ×4 at 0.4456 0.6773 0.7972; neighbours 1 P at 1.52 Å, 1 Zn at 1.92 Å, 1 K at 2.93 Å
O ×4 at 0.6527 0.9751 0.2258; neighbours 1 P at 1.51 Å, 1 Zn at 1.93 Å, 1 K at 2.94 Å
O ×4 at 0.8551 0.3364 0.9991; neighbours 1 P at 1.52 Å, 1 Zn at 1.96 Å, 2 K at 2.80–2.95 Å
O ×4 at 0.1682 0.6175 0.4093; neighbours 1 P at 1.51 Å, 1 Zn at 1.96 Å, 2 K at 2.75–2.87 Å
O ×4 at 0.0592 0.9998 0.8333; neighbours 1 P at 1.51 Å, 1 Zn at 1.91 Å, 1 K at 2.76 Å
O ×4 at 0.4951 0.7798 0.2631; neighbours 1 P at 1.51 Å, 1 Zn at 1.92 Å, 1 K at 2.77 Å
Volume 319.5 Å³ per formula unit, formation energy -56.33 eV per formula unit

### K4ZnP6O22
Space group C2/m (No. 12), 66 atoms in the conventional cell
Cell: a = 12.270 Å, b = 10.051 Å, c = 9.074 Å, β = 122.36 °
K ×4 at 0.8505 0.0000 0.1310; neighbours 8 O at 2.64–3.20 Å
K ×4 at 0.5000 0.2735 0.5000; neighbours 8 O at 2.76–3.04 Å
Zn ×2 at 0.5000 0.0000 0.0000; neighbours 6 O at 1.93–2.23 Å
P ×4 at 0.7305 0.0000 0.4203; neighbours 4 O at 1.47–1.60 Å
P ×8 at 0.1737 0.1455 0.2623; neighbours 4 O at 1.48–1.63 Å
O ×4 at 0.8526 0.0000 0.4252; neighbours 1 P at 1.47 Å, 3 K at 2.66–2.76 Å
O ×4 at 0.6043 0.0000 0.2512; neighbours 1 P at 1.49 Å, 1 Zn at 1.93 Å
O ×8 at 0.5425 0.6684 0.2270; neighbours 1 P at 1.48 Å, 2 K at 2.64–2.85 Å
O ×8 at 0.7375 0.7413 0.2086; neighbours 1 P at 1.48 Å, 2 K at 2.89–3.20 Å
O ×8 at 0.7249 0.8786 0.5305; neighbours 2 P at 1.60–1.62 Å, 1 K at 3.04 Å
O ×4 at 0.1798 0.0000 0.1886; neighbours 2 P at 1.63 Å, 1 K at 2.72 Å
O ×8 at 0.3964 0.1530 0.0576; neighbours 1 Zn at 2.23 Å, 1 K at 2.99 Å
Volume 472.6 Å³ per formula unit, formation energy -60.10 eV per formula unit

### KZn4P3O12
Space group Pccn (No. 56), 80 atoms in the conventional cell
Cell: a = 8.148 Å, b = 13.717 Å, c = 9.612 Å
K ×4 at 0.7500 0.7500 0.8085; neighbours 10 O at 2.77–3.00 Å
Zn ×8 at 0.6055 0.4498 0.3069; neighbours 4 O at 1.89–2.01 Å
Zn ×8 at 0.4137 0.6455 0.9978; neighbours 4 O at 1.90–1.98 Å
P ×8 at 0.2445 0.0664 0.4334; neighbours 4 O at 1.51–1.57 Å
P ×4 at 0.2500 0.7500 0.7542; neighbours 4 O at 1.52–1.56 Å
O ×8 at 0.9029 0.2621 0.6572; neighbours 1 P at 1.52 Å, 1 Zn at 1.96 Å, 1 K at 2.85 Å
O ×8 at 0.6189 0.5871 0.6799; neighbours 1 P at 1.52 Å, 1 Zn at 1.90 Å, 1 K at 2.77 Å
O ×8 at 0.3664 0.1511 0.4361; neighbours 1 P at 1.53 Å, 1 Zn at 1.90 Å, 2 K at 2.88–2.96 Å
O ×8 at 0.7364 0.3401 0.8440; neighbours 1 P at 1.56 Å, 2 Zn at 1.96–2.01 Å
O ×8 at 0.1657 0.0537 0.5748; neighbours 1 P at 1.51 Å, 1 Zn at 1.89 Å, 1 K at 3.00 Å
O ×8 at 0.1581 0.9714 0.8930; neighbours 1 P at 1.57 Å, 2 Zn at 1.98 Å
Volume 268.6 Å³ per formula unit, formation energy -47.55 eV per formula unit

* * *

### KPbVO4
Space group Pnma (No. 62), 28 atoms in the conventional cell
Cell: a = 7.671 Å, b = 5.741 Å, c = 10.009 Å
K ×4 at 0.1824 0.2500 0.4052; neighbours 10 O at 2.72–3.23 Å
V ×4 at 0.2492 0.7500 0.5778; neighbours 4 O at 1.68–1.75 Å
Pb ×4 at 0.4895 0.7500 0.2842; neighbours 6 O at 2.31–3.07 Å
O ×4 at 0.5367 0.2500 0.3881; neighbours 1 V at 1.68 Å, 2 K at 2.72–3.14 Å, 2 Pb at 3.07 Å
O ×4 at 0.2209 0.7500 0.4045; neighbours 1 V at 1.75 Å, 2 Pb at 2.39–2.59 Å, 2 K at 2.89 Å
O ×8 at 0.1532 0.5050 0.6435; neighbours 1 V at 1.72 Å, 1 Pb at 2.31 Å, 3 K at 2.81–3.23 Å
Volume 110.2 Å³ per formula unit, formation energy −14.74 eV per formula unit

### KPd2O3
Space group R-3m (No. 166), 36 atoms in the conventional cell
Cell: a = 6.067 Å, c = 18.309 Å
K ×6 at 0.6667 0.3333 0.1627; neighbours 6 O at 2.64–2.73 Å
Pd ×9 at 0.5000 0.5000 0.0000; neighbours 4 O at 2.03 Å
Pd ×3 at 0.0000 0.0000 0.0000; neighbours 6 O at 2.02 Å
O ×18 at 0.3313 0.1657 0.0555; neighbours 3 Pd at 2.02 Å, 2 K at 2.64–2.73 Å
Volume 97.3 Å³ per formula unit, formation energy −5.44 eV per formula unit

### K2PdO4
Space group P2_1 (No. 4), 14 atoms in the conventional cell
Cell: a = 5.548 Å, b = 6.573 Å, c = 7.067 Å, β = 110.26 °
K ×2 at 0.2115 0.9116 0.5609; neighbours 8 O at 2.70–3.39 Å
K ×2 at 0.1329 0.4853 0.0997; neighbours 8 O at 2.70–3.29 Å
Pd ×2 at 0.4613 0.4149 0.7838; neighbours 4 O at 1.85–1.90 Å
O ×2 at 0.6633 0.3278 0.0380; neighbours 1 Pd at 1.85 Å, 4 K at 2.70–3.29 Å
O ×2 at 0.3230 0.5158 0.5158; neighbours 1 Pd at 1.90 Å, 4 K at 2.72–2.91 Å
O ×2 at 0.7173 0.5934 0.7584; neighbours 1 Pd at 1.90 Å, 4 K at 2.70–3.39 Å
O ×2 at 0.1718 0.2651 0.7645; neighbours 1 Pd at 1.85 Å, 4 K at 2.71–2.88 Å
Volume 120.9 Å³ per formula unit, formation energy −4.03 eV per formula unit

### K3Pd2O4
Space group Cmcm (No. 63), 36 atoms in the conventional cell
Cell: a = 6.121 Å, b = 9.071 Å, c = 11.293 Å
K ×8 at 0.5000 0.1467 0.0676; neighbours 6 O at 2.76–2.85 Å
K ×4 at 0.5000 0.2124 0.7500; neighbours 4 O at 2.61 Å
Pd ×4 at 0.5000 0.4231 0.2500; neighbours 4 O at 2.00 Å
Pd ×4 at 0.0000 0.0000 0.5000; neighbours 4 O at 1.98 Å
O ×16 at 0.2130 0.0807 0.8847; neighbours 2 Pd at 1.98–2.00 Å, 4 K at 2.61–2.85 Å
Volume 156.8 Å³ per formula unit, formation energy −10.09 eV per formula unit

### KPdPrO3
Space group C2/m (No. 12), 24 atoms in the conventional cell
Cell: a = 13.192 Å, b = 3.946 Å, c = 7.316 Å, β = 105.06 °
K ×4 at 0.6427 0.0000 0.0645; neighbours 7 O at 2.65–2.92 Å
Pr ×4 at 0.8499 0.5000 0.4190; neighbours 7 O at 2.33–2.57 Å
Pd ×4 at 0.9934 0.0000 0.7249; neighbours 4 O at 1.98–2.06 Å
O ×4 at 0.6680 0.5000 0.3666; neighbours 1 Pd at 2.06 Å, 3 Pr at 2.33–2.57 Å, 2 K at 2.92 Å
O ×4 at 0.6522 0.5000 0.7812; neighbours 1 Pd at 2.03 Å, 2 Pr at 2.45 Å, 3 K at 2.65–2.89 Å
O ×4 at 0.5061 0.0000 0.3032; neighbours 2 Pd at 1.98 Å, 2 Pr at 2.39–2.42 Å, 2 K at 2.82–2.89 Å
Volume 91.9 Å³ per formula unit, formation energy −13.24 eV per formula unit

### K2PdS8O26
Space group P-1 (No. 2), 37 atoms in the conventional cell
Cell: a = 7.272 Å, b = 8.442 Å, c = 9.028 Å, α = 72.56 °, β = 88.75 °, γ = 72.34 °
K ×2 at 0.8692 0.2690 0.1191; neighbours 10 O at 2.73–3.47 Å
Pd ×1 at 0.5000 0.5000 0.5000; neighbours 4 O at 2.00 Å
S ×2 at 0.3296 0.3562 0.2817; neighbours 4 O at 1.41–1.70 Å
S ×2 at 0.1205 0.1901 0.5174; neighbours 4 O at 1.41–1.62 Å
S ×2 at 0.6184 0.1454 0.7821; neighbours 4 O at 1.42–1.72 Å
S ×2 at 0.2066 0.2408 0.8050; neighbours 4 O at 1.41–1.61 Å
O ×2 at 0.3038 0.1803 0.4234; neighbours 2 S at 1.56–1.70 Å
O ×2 at 0.2934 0.4864 0.3663; neighbours 1 S at 1.48 Å, 1 Pd at 2.00 Å
O ×2 at 0.1790 0.4041 0.1641; neighbours 1 S at 1.42 Å, 2 K at 2.90–3.08 Å
O ×2 at 0.1507 0.3090 0.6200; neighbours 2 S at 1.61 Å
O ×2 at 0.9514 0.2936 0.4198; neighbours 1 S at 1.41 Å, 1 K at 2.87 Å
O ×2 at 0.5244 0.2888 0.2504; neighbours 1 S at 1.41 Å, 1 K at 2.73 Å
O ×2 at 0.1431 0.0200 0.6160; neighbours 1 S at 1.41 Å, 1 K at 2.88 Å
O ×2 at 0.5818 0.2424 0.6147; neighbours 1 S at 1.47 Å, 1 Pd at 2.01 Å
O ×2 at 0.4054 0.0975 0.8213; neighbours 2 S at 1.55–1.72 Å
O ×2 at 0.2266 0.3888 0.8356; neighbours 1 S at 1.41 Å, 1 K at 2.91 Å
O ×2 at 0.0745 0.1550 0.8782; neighbours 1 S at 1.41 Å, 2 K at 2.85–3.47 Å
O ×2 at 0.6334 0.2426 0.8824; neighbours 1 S at 1.42 Å, 1 K at 2.87 Å
O ×2 at 0.7462 0.9739 0.8091; neighbours 1 S at 1.42 Å, 1 K at 2.87 Å
Volume 502.3 Å³ per formula unit, formation energy −52.89 eV per formula unit